Relaxed crystal structures (calculated, from a machine-learned potential, ±0.05 eV per atom)

### CrCo2Bi
Space group Fm-3m (No. 225), 16 atoms in the conventional cell
Cell: a = 6.124 Å
Cr ×4 at 0.5000 0.0000 0.5000
Co ×8 at 0.7500 0.2500 0.2500
Bi ×4 at 0.0000 0.0000 0.5000
Volume 57.4 Å³ per formula unit, formation energy 1.52 eV per formula unit

### Rb3NaV4H2O13
Space group Pnma (No. 62), 92 atoms in the conventional cell
Cell: a = 11.019 Å, b = 8.283 Å, c = 15.778 Å
Rb ×4 at 0.5140 0.7500 0.1213
Rb ×4 at 0.5174 0.2500 0.2027
Rb ×4 at 0.5257 0.2500 0.6044
Na ×4 at 0.6865 0.7500 0.5819
V ×8 at 0.7156 0.9594 0.9734
V ×8 at 0.7402 0.0493 0.7672
H ×8 at 0.5637 0.3440 0.4184
O ×4 at 0.5249 0.2500 0.3939
O ×8 at 0.6107 0.9489 0.2714
O ×8 at 0.6289 0.4322 0.0353
O ×8 at 0.6428 0.9769 0.4834
O ×8 at 0.6673 0.9847 0.8651
O ×4 at 0.6838 0.2500 0.7453
O ×8 at 0.6950 0.5695 0.6911
O ×4 at 0.7062 0.7500 0.0047
Volume 360.0 Å³ per formula unit, formation energy -52.00 eV per formula unit

### Tb3Ir3Ga8
Space group Immm (No. 71), 28 atoms in the conventional cell
Cell: a = 4.161 Å, b = 9.728 Å, c = 12.254 Å
Tb ×2 at 0.5000 0.0000 0.0000
Tb ×4 at 0.5000 0.0000 0.6729
Ga ×8 at 0.5000 0.2851 0.8772
Ga ×8 at 0.0000 0.8697 0.1691
Ir ×2 at 0.0000 0.0000 0.5000
Ir ×4 at 0.0000 0.7203 0.0000
Volume 248.0 Å³ per formula unit, formation energy -10.47 eV per formula unit

* * *

Relaxed crystal structures (±5 kJ/mol per atom)

### NaEuDyFeO6
Space group R3 (No. 146), 30 atoms in the conventional cell
Cell: a = 5.635 Å, c = 13.237 Å
Na ×3 at 0.3333 0.6667 0.9266
Eu ×3 at 0.3333 0.6667 0.3983
Dy ×3 at 0.3333 0.6667 0.6665
Fe ×3 at 0.3333 0.6667 0.1664
O ×9 at 0.0431 0.6044 0.2494
O ×9 at 0.6309 0.7169 0.0873
Volume 121.3 Å³ per formula unit, formation energy -2353 kJ/mol
Same arrangement of atoms: NaPrDyMnO6

### NaHSeO4
Space group P2_1/c (No. 14), 28 atoms in the conventional cell
Cell: a = 5.264 Å, b = 7.834 Å, c = 9.291 Å, β = 112.03 °
Na ×4 at 0.4972 0.0026 0.2955
H ×4 at 0.1311 0.5367 0.3686
Se ×4 at 0.0850 0.2743 0.4374
O ×4 at 0.2687 0.1068 0.4509
O ×4 at 0.7690 0.2548 0.3210
O ×4 at 0.1179 0.3438 0.6084
O ×4 at 0.2307 0.4307 0.3621
Volume 88.8 Å³ per formula unit, formation energy -846 kJ/mol

### DyNiAl4
Space group Cmcm (No. 63), 24 atoms in the conventional cell
Cell: a = 4.045 Å, b = 15.362 Å, c = 6.547 Å
Dy ×4 at 0.0000 0.6173 0.2500
Al ×4 at 0.0000 0.0000 0.0000
Al ×4 at 0.5000 0.9239 0.2500
Al ×8 at 0.0000 0.8114 0.0519
Ni ×4 at 0.5000 0.7741 0.2500
Volume 101.7 Å³ per formula unit, formation energy -338 kJ/mol

### MoP
Space group P-6m2 (No. 187), 2 atoms in the conventional cell
Cell: a = 3.216 Å, c = 3.184 Å
Mo ×1 at 0.3333 0.6667 0.0000
P ×1 at 0.6667 0.3333 0.5000
Volume 28.5 Å³ per formula unit, formation energy -133 kJ/mol
Same arrangement of atoms: TaP